Relaxed crystal structures (computed, from a machine-learned potential, ±0.05 eV per atom)

### MgS8O20F8
Space group P1 (No. 1), 37 atoms in the conventional cell
Cell: a = 7.254 Å, b = 7.952 Å, c = 9.394 Å, α = 93.57 °, β = 90.23 °, γ = 90.85 °
Mg ×1 at 0.4789 0.5245 0.0707; neighbours 4 F at 1.94–2.03 Å, 2 O at 2.08–2.11 Å
S ×1 at 0.5839 0.1573 0.6219; neighbours 3 O at 1.40–1.60 Å, 1 F at 1.53 Å
S ×1 at 0.4135 0.8347 0.6457; neighbours 3 O at 1.40–1.61 Å, 1 F at 1.52 Å
S ×1 at 0.3367 0.9023 0.2042; neighbours 3 O at 1.42–1.44 Å, 1 F at 1.72 Å
S ×1 at 0.8110 0.5646 0.3423; neighbours 3 O at 1.39–1.60 Å, 1 F at 1.50 Å
S ×1 at 0.1772 0.4506 0.3428; neighbours 3 O at 1.39–1.60 Å, 1 F at 1.51 Å
S ×1 at 0.8704 0.6509 0.8631; neighbours 2 O at 1.42 Å, 1 F at 1.74 Å
S ×1 at 0.1197 0.3178 0.8618; neighbours 3 O at 1.41–1.44 Å, 1 F at 1.73 Å
S ×1 at 0.6828 0.1241 0.1100; neighbours 2 O at 1.42 Å, 1 F at 1.70 Å
O ×1 at 0.5135 0.7696 0.5278; neighbours 1 S at 1.40 Å
O ×1 at 0.3679 0.7451 0.7643; neighbours 1 S at 1.40 Å
O ×1 at 0.2038 0.8307 0.2942; neighbours 1 S at 1.42 Å
O ×1 at 0.6832 0.5701 0.2293; neighbours 1 S at 1.41 Å, 1 Mg at 2.11 Å
O ×1 at 0.3149 0.4466 0.2367; neighbours 1 S at 1.41 Å, 1 Mg at 2.08 Å
O ×1 at 0.8362 0.7466 0.7430; neighbours 1 S at 1.42 Å
O ×1 at 0.2015 0.1653 0.8112; neighbours 1 S at 1.41 Å
O ×1 at 0.7962 0.1871 0.2259; neighbours 1 S at 1.42 Å
O ×1 at 0.5252 0.9056 0.2533; neighbours 1 S at 1.44 Å
O ×1 at 0.0614 0.4280 0.7544; neighbours 1 S at 1.44 Å
O ×1 at 0.9982 0.5122 0.2624; neighbours 2 S at 1.60 Å
O ×1 at 0.5152 0.0040 0.7112; neighbours 2 S at 1.60–1.61 Å
O ×1 at 0.7451 0.0208 0.9917; neighbours 1 S at 1.42 Å
O ×1 at 0.4629 0.1812 0.5081; neighbours 1 S at 1.40 Å
O ×1 at 0.9781 0.7111 0.9829; neighbours 1 S at 1.42 Å
O ×1 at 0.1989 0.5331 0.4771; neighbours 1 S at 1.39 Å
O ×1 at 0.7825 0.4711 0.4612; neighbours 1 S at 1.39 Å
O ×1 at 0.2843 0.0378 0.1218; neighbours 1 S at 1.42 Å
O ×1 at 0.0126 0.3219 0.9886; neighbours 1 S at 1.42 Å
O ×1 at 0.6381 0.2838 0.7244; neighbours 1 S at 1.40 Å
F ×1 at 0.6102 0.3015 0.0362; neighbours 1 S at 1.70 Å, 1 Mg at 2.03 Å
F ×1 at 0.3121 0.4312 0.9238; neighbours 1 S at 1.73 Å, 1 Mg at 1.94 Å
F ×1 at 0.6522 0.6252 0.9353; neighbours 1 S at 1.74 Å, 1 Mg at 1.99 Å
F ×1 at 0.1200 0.2698 0.3589; neighbours 1 S at 1.51 Å
F ×1 at 0.8613 0.7438 0.3884; neighbours 1 S at 1.50 Å
F ×1 at 0.3537 0.7405 0.0752; neighbours 1 S at 1.72 Å, 1 Mg at 1.95 Å
F ×1 at 0.2385 0.9124 0.5911; neighbours 1 S at 1.52 Å
F ×1 at 0.7584 0.0769 0.5589; neighbours 1 S at 1.53 Å
Volume 540.8 Å³ per formula unit, formation energy -54.87 eV per formula unit

---

### CaMnGe2O6
Space group C2/c (No. 15), 40 atoms in the conventional cell
Cell: a = 10.230 Å, b = 9.084 Å, c = 5.438 Å, β = 104.12 °
Ca ×4 at 0.0000 0.1942 0.7500; neighbours 8 O at 2.34–2.73 Å
Mn ×4 at 0.0000 0.4090 0.2500; neighbours 6 O at 2.12–2.21 Å
Ge ×8 at 0.2138 0.0976 0.2678; neighbours 4 O at 1.71–1.81 Å
O ×8 at 0.3570 0.4679 0.4819; neighbours 2 Ge at 1.79–1.81 Å, 2 Ca at 2.61–2.73 Å
O ×8 at 0.3652 0.2430 0.8506; neighbours 1 Ge at 1.71 Å, 1 Mn at 2.12 Å, 1 Ca at 2.34 Å
O ×8 at 0.3868 0.0958 0.3576; neighbours 1 Ge at 1.72 Å, 2 Mn at 2.17–2.21 Å, 1 Ca at 2.38 Å
Volume 122.5 Å³ per formula unit, formation energy -24.02 eV per formula unit

---

### LiMg10AlH24
Space group P2 (No. 3), 36 atoms in the conventional cell
Cell: a = 4.414 Å, b = 8.903 Å, c = 8.839 Å, β = 90.37 °
Li ×1 at 0.0000 0.5044 0.0000; neighbours 6 H at 1.87–2.14 Å
Mg ×1 at 0.0000 0.4993 0.5000; neighbours 6 H at 1.89–1.95 Å
Mg ×2 at 0.5048 0.3348 0.7549; neighbours 6 H at 1.86–2.02 Å
Mg ×1 at 0.0000 0.1669 0.5000; neighbours 6 H at 1.90–1.94 Å
Mg ×1 at 0.0000 0.8282 0.0000; neighbours 6 H at 1.85–2.04 Å
Mg ×2 at 0.5026 0.6629 0.7597; neighbours 6 H at 1.85–1.99 Å
Mg ×1 at 0.0000 0.8311 0.5000; neighbours 6 H at 1.91–1.94 Å
Mg ×2 at 0.4980 0.9991 0.2531; neighbours 6 H at 1.88–2.01 Å
Al ×1 at 0.0000 0.1673 0.0000; neighbours 6 H at 1.69–1.77 Å
H ×2 at 0.1987 0.6665 0.3998; neighbours 3 Mg at 1.93–1.94 Å
H ×2 at 0.1943 0.3300 0.4004; neighbours 3 Mg at 1.90–1.95 Å
H ×2 at 0.3054 0.4940 0.1472; neighbours 2 Mg at 1.86–1.91 Å, 1 Li at 1.87 Å
H ×2 at 0.8034 0.6724 0.0983; neighbours 2 Mg at 1.85 Å, 1 Li at 1.94 Å
H ×2 at 0.6954 0.8341 0.3461; neighbours 3 Mg at 1.89–1.99 Å
H ×2 at 0.6860 0.1666 0.3451; neighbours 3 Mg at 1.89–1.94 Å
H ×2 at 0.1919 0.0008 0.4021; neighbours 3 Mg at 1.89–1.94 Å
H ×2 at 0.7206 0.1614 0.8567; neighbours 1 Al at 1.76 Å, 2 Mg at 1.99–2.02 Å
H ×2 at 0.1924 0.3035 0.9076; neighbours 1 Al at 1.69 Å, 1 Mg at 1.96 Å, 1 Li at 2.14 Å
H ×2 at 0.3006 0.4968 0.6540; neighbours 3 Mg at 1.89–1.96 Å
H ×2 at 0.6943 0.8415 0.8508; neighbours 3 Mg at 1.88–1.97 Å
H ×2 at 0.8134 0.0172 0.0917; neighbours 1 Al at 1.77 Å, 2 Mg at 2.01–2.04 Å
Volume 347.4 Å³ per formula unit, formation energy -8.95 eV per formula unit

---

### Li7Fe7SiO16
Space group C222 (No. 21), 62 atoms in the conventional cell
Cell: a = 5.632 Å, b = 8.635 Å, c = 11.186 Å
Li ×4 at 0.7500 0.2500 0.1215; neighbours 6 O at 1.99–2.30 Å
Li ×4 at 0.0000 0.0000 0.2484; neighbours 6 O at 1.96–2.35 Å
Li ×4 at 0.7500 0.7500 0.3733; neighbours 6 O at 2.00–2.31 Å
Li ×2 at 0.5000 0.0000 0.5000; neighbours 6 O at 2.01–2.31 Å
Fe ×4 at 0.7500 0.7500 0.1216; neighbours 6 O at 1.98–2.03 Å
Fe ×4 at 0.5000 0.0000 0.2380; neighbours 6 O at 1.97–2.06 Å
Fe ×4 at 0.7500 0.2500 0.3735; neighbours 6 O at 2.00–2.02 Å
Fe ×2 at 0.0000 0.0000 0.5000; neighbours 6 O at 2.01 Å
Si ×2 at 0.0000 0.0000 0.0000; neighbours 6 O at 1.76–1.84 Å
O ×8 at 0.7715 0.9844 0.1172; neighbours 1 Si at 1.84 Å, 2 Li at 1.96–2.30 Å, 2 Fe at 2.03–2.04 Å
O ×4 at 0.5000 0.7034 0.0000; neighbours 1 Si at 1.76 Å, 2 Li at 2.00 Å, 2 Fe at 2.00 Å
O ×8 at 0.4991 0.2284 0.2457; neighbours 3 Fe at 1.97–2.02 Å, 3 Li at 1.99–2.35 Å
O ×8 at 0.7498 0.0177 0.3719; neighbours 3 Li at 1.98–2.31 Å, 3 Fe at 2.01–2.06 Å
O ×4 at 0.5000 0.7328 0.5000; neighbours 3 Fe at 2.00 Å, 3 Li at 2.00–2.31 Å
Volume 272.0 Å³ per formula unit, formation energy -63.61 eV per formula unit

---

### TlTh3F13
Space group Pmc2_1 (No. 26), 34 atoms in the conventional cell
Cell: a = 8.121 Å, b = 7.405 Å, c = 8.607 Å
Th ×2 at 0.0000 0.1074 0.4150; neighbours 9 F at 2.28–2.46 Å
Th ×4 at 0.2526 0.3982 0.7491; neighbours 9 F at 2.31–2.46 Å
Tl ×2 at 0.5000 0.1016 0.1060; neighbours 5 F at 2.81–2.95 Å
F ×2 at 0.5000 0.2299 0.7820; neighbours 2 Th at 2.38 Å, 2 Tl at 2.88–2.95 Å
F ×4 at 0.3037 0.5463 0.5113; neighbours 2 Th at 2.33–2.36 Å
F ×2 at 0.0000 0.3621 0.5937; neighbours 3 Th at 2.43–2.46 Å
F ×2 at 0.0000 0.9687 0.6517; neighbours 2 Th at 2.28–2.33 Å
F ×2 at 0.0000 0.4037 0.8739; neighbours 2 Th at 2.32 Å
F ×4 at 0.1727 0.6961 0.7792; neighbours 2 Th at 2.31–2.33 Å
F ×4 at 0.2551 0.1742 0.5581; neighbours 2 Th at 2.34–2.46 Å, 1 Tl at 2.88 Å
F ×2 at 0.5000 0.5648 0.7613; neighbours 2 Th at 2.36 Å, 1 Tl at 2.81 Å
F ×4 at 0.8054 0.8827 0.3717; neighbours 2 Th at 2.32–2.38 Å
Volume 258.8 Å³ per formula unit, formation energy -69.97 eV per formula unit

---

### Sn5W8O22
Space group P6_3/m (No. 176), 70 atoms in the conventional cell
Cell: a = 7.649 Å, c = 18.566 Å
Sn ×4 at 0.3333 0.6667 0.4294; neighbours 3 O at 2.16 Å
Sn ×6 at 0.1204 0.8072 0.2500; neighbours 4 O at 2.09–2.43 Å
W ×12 at 0.1678 0.2247 0.9400; neighbours 5 O at 1.96–2.06 Å, 4 W at 2.68–2.71 Å
W ×4 at 0.6667 0.3333 0.1703; neighbours 6 O at 1.81–2.07 Å
O ×12 at 0.0565 0.8205 0.1226; neighbours 2 W at 1.96–1.99 Å, 1 Sn at 2.43 Å
O ×12 at 0.8838 0.3509 0.3750; neighbours 2 W at 1.81–2.06 Å
O ×6 at 0.1664 0.4623 0.7500; neighbours 2 W at 2.07 Å, 1 Sn at 2.13 Å
O ×12 at 0.4165 0.2818 0.5028; neighbours 2 W at 1.99–2.03 Å, 1 Sn at 2.16 Å
O ×2 at 0.0000 0.0000 0.7500; neighbours 3 Sn at 2.09 Å
Volume 470.4 Å³ per formula unit, formation energy -67.53 eV per formula unit